Crystal structures (calculated, machine-learned potential, ±1.2 kcal/mol per atom)

EuIrGe3
Space group I4mm (No. 107), 10 atoms in the conventional cell
Cell: a = 4.397 Å, c = 10.067 Å
Eu ×2 at 0.0000 0.0000 0.0009
Ge ×4 at 0.5000 0.0000 0.2439
Ge ×2 at 0.5000 0.5000 0.0850
Ir ×2 at 0.0000 0.0000 0.3489
Volume 97.3 Å³ per formula unit, formation energy −69 kcal/mol
Same arrangement of atoms: NdIrSi3, SrNiSi3, TbRhSi3, LaFeGe3

---

Ni2RhS4
Space group Imma (No. 74), 28 atoms in the conventional cell
Cell: a = 6.732 Å, b = 6.791 Å, c = 9.550 Å
Ni ×4 at 0.5000 0.2500 0.6257
Ni ×4 at 0.2500 0.2500 0.2500
Rh ×4 at 0.5000 0.0000 0.0000
S ×8 at 0.2627 0.2500 0.0109
S ×8 at 0.5000 0.0173 0.2454
Volume 109.1 Å³ per formula unit, formation energy −82 kcal/mol

---

FeRh2Se4
Space group Cm (No. 8), 14 atoms in the conventional cell
Cell: a = 12.532 Å, b = 3.603 Å, c = 6.170 Å, β = 116.49 °
Fe ×2 at 0.7414 0.5000 0.3132
Rh ×2 at 0.7150 0.0000 0.6974
Rh ×2 at 0.4884 0.5000 0.9950
Se ×2 at 0.8706 0.0000 0.5530
Se ×2 at 0.5860 0.5000 0.4506
Se ×2 at 0.8442 0.5000 0.0114
Se ×2 at 0.6196 0.0000 0.9793
Volume 124.7 Å³ per formula unit, formation energy −66 kcal/mol

---

TlHgF3
Space group Cm (No. 8), 10 atoms in the conventional cell
Cell: a = 6.262 Å, b = 6.422 Å, c = 4.482 Å, β = 91.28 °
Tl ×2 at 0.5361 0.5000 0.0453
Hg ×2 at 0.0102 0.5000 0.5188
F ×2 at 0.9523 0.5000 0.0064
F ×4 at 0.2224 0.7729 0.4648
Volume 90.1 Å³ per formula unit, formation energy −185 kcal/mol